Crystal structures (calculated, ±0.7 kcal/mol per atom)

### CaFeO2
Space group P4/mmm (No. 123), 4 atoms in the conventional cell
Cell: a = 3.914 Å, c = 3.188 Å
Ca ×1 at 0.0000 0.0000 0.5000; neighbours 8 O at 2.52 Å
Fe ×1 at 0.5000 0.5000 0.0000; neighbours 4 O at 1.96 Å
O ×2 at 0.5000 0.0000 0.0000; neighbours 2 Fe at 1.96 Å, 4 Ca at 2.52 Å
Volume 48.8 Å³ per formula unit, formation energy -214 kcal/mol
Same arrangement of atoms: CaNiO2, CuThN2, BaAuO2, AgSrO2

---

### CaFe2O4
Space group Pnma (No. 62), 28 atoms in the conventional cell
Cell: a = 9.168 Å, b = 3.004 Å, c = 10.638 Å
Ca ×4 at 0.7431 0.7500 0.8451; neighbours 8 O at 2.34–2.54 Å
Fe ×4 at 0.9182 0.2500 0.6051; neighbours 6 O at 1.99–2.06 Å
Fe ×4 at 0.0661 0.7500 0.8881; neighbours 6 O at 1.97–2.07 Å
O ×4 at 0.4180 0.2500 0.5730; neighbours 3 Fe at 1.97–2.07 Å, 2 Ca at 2.36 Å
O ×4 at 0.5246 0.2500 0.2173; neighbours 3 Fe at 1.99 Å, 2 Ca at 2.53–2.54 Å
O ×4 at 0.1188 0.2500 0.5240; neighbours 3 Fe at 2.03–2.06 Å, 2 Ca at 2.34 Å
O ×4 at 0.2935 0.7500 0.3366; neighbours 3 Fe at 2.04 Å, 2 Ca at 2.47 Å
Volume 73.2 Å³ per formula unit, formation energy -358 kcal/mol